# Relaxed crystal structure (computed, from a machine-learned potential, ±0.03 eV per atom)

### YV2O2
Space group P1 (No. 1), 20 atoms in the conventional cell
Cell: a = 4.823 Å, b = 6.497 Å, c = 9.436 Å, α = 72.78 °, β = 78.26 °, γ = 68.93 °
Y ×1 at 0.2058 0.0438 0.9755
Y ×1 at 0.7890 0.0801 0.7446
Y ×1 at 0.8058 0.6837 0.1273
Y ×1 at 0.5019 0.4400 0.9913
V ×1 at 0.8881 0.2602 0.4018
V ×1 at 0.0282 0.5771 0.7595
V ×1 at 0.2621 0.3100 0.5847
V ×1 at 0.0673 0.8099 0.4980
V ×1 at 0.5218 0.0442 0.3995
V ×1 at 0.4658 0.8218 0.6842
V ×1 at 0.2751 0.5168 0.3337
V ×1 at 0.6750 0.5739 0.5158
O ×1 at 0.1643 0.0480 0.5525
O ×1 at 0.6466 0.7595 0.8685
O ×1 at 0.0446 0.3960 0.9954
O ×1 at 0.2957 0.7050 0.1272
O ×1 at 0.6878 0.0657 0.0026
O ×1 at 0.1560 0.7755 0.8480
O ×1 at 0.6546 0.3156 0.2448
O ×1 at 0.8645 0.7731 0.3452
Volume 65.5 Å³ per formula unit, formation energy -10.09 eV per formula unit


### K2Hg3Sn2S8
Space group Aea2 (No. 41), 60 atoms in the conventional cell
Cell: a = 19.510 Å, b = 9.846 Å, c = 8.334 Å
K ×8; neighbours 8 S at 3.17–3.65 Å
Sn ×8; neighbours 4 S at 2.34–2.42 Å
Hg ×8; neighbours 4 S at 2.42–2.84 Å
Hg ×4; neighbours 4 S at 2.35–3.13 Å
S ×8; neighbours 1 Sn at 2.40 Å, 2 Hg at 2.43–3.13 Å, 2 K at 3.18–3.49 Å
S ×8; neighbours 1 Sn at 2.40 Å, 1 Hg at 2.42 Å, 2 K at 3.28–3.42 Å
S ×8; neighbours 1 Hg at 2.35 Å, 1 Sn at 2.42 Å, 2 K at 3.21–3.37 Å
S ×8; neighbours 1 Sn at 2.34 Å, 2 Hg at 2.79–2.84 Å, 2 K at 3.17–3.65 Å
Volume 400.3 Å³ per formula unit, formation energy -9.95 eV per formula unit